Lowest-energy products of mixtures of solids, 0 K (computed)

GeS + Ca → Ge + CaS
Formation energies (kJ/mol): GeS -59; Ca 0; Ge 0; CaS -475.
ΔE = 1×(0) + 1×(-475) − 1×(-59) − 1×(0) = -416 ± 10 kJ/mol

AlCl3 + Pr → Al + PrCl3
Formation energies (kJ/mol): AlCl3 -710.7; Pr 0.0; Al 0.0; PrCl3 -1041.4.
ΔE = 1×(0.0) + 1×(-1041.4) − 1×(-710.7) − 1×(0.0) ≈ -331 ± 10 kJ/mol

RuCl3 + MoCl6: no products of lower energy found

CrN + Ce → Cr + CeN
Formation energies (kJ/mol): CrN -117; Ce 0; Cr 0; CeN -308.
ΔE = 1×(0) + 1×(-308) − 1×(-117) − 1×(0) = -191 ± 20 kJ/mol


Crystal structures (±0.9 kcal/mol per atom)

ThGeS
Space group I4/mmm (No. 139), 12 atoms in the conventional cell
Cell: a = 3.928 Å, c = 17.060 Å
Th ×4 at 0.0000 0.0000 0.8608; neighbours 5 S at 2.90–2.94 Å, 4 Ge at 3.08 Å
Ge ×4 at 0.5000 0.0000 0.0000; neighbours 4 Ge at 2.78 Å, 4 Th at 3.08 Å
S ×4 at 0.0000 0.0000 0.6888; neighbours 5 Th at 2.90–2.94 Å
Volume 65.8 Å³ per formula unit, formation energy -112 kcal/mol

Tl2Ge2S5
Space group C2/c (No. 15), 72 atoms in the conventional cell
Cell: a = 14.950 Å, b = 14.934 Å, c = 8.705 Å, β = 106.86 °
Tl ×8 at 0.6384 0.5639 0.1059; neighbours 7 S at 3.02–3.56 Å
Tl ×8 at 0.1714 0.3717 0.3943; neighbours 7 S at 2.98–3.60 Å
Ge ×8 at 0.9321 0.7979 0.3880; neighbours 4 S at 2.14–2.25 Å
Ge ×8 at 0.1067 0.3721 0.9103; neighbours 4 S at 2.15–2.25 Å
S ×4 at 0.0000 0.4617 0.7500; neighbours 2 Ge at 2.23 Å, 2 Tl at 3.53 Å
S ×4 at 0.0000 0.1104 0.7500; neighbours 2 Ge at 2.25 Å, 2 Tl at 3.26 Å
S ×8 at 0.6220 0.6205 0.4579; neighbours 1 Ge at 2.14 Å, 3 Tl at 2.98–3.26 Å
S ×8 at 0.2128 0.4527 0.0716; neighbours 1 Ge at 2.15 Å, 4 Tl at 3.01–3.46 Å
S ×8 at 0.9570 0.7161 0.9435; neighbours 2 Ge at 2.23 Å, 3 Tl at 3.28–3.60 Å
S ×8 at 0.1794 0.7135 0.2710; neighbours 2 Ge at 2.22–2.25 Å, 2 Tl at 3.44–3.49 Å
Volume 232.5 Å³ per formula unit, formation energy -96 kcal/mol

UGeS
Space group P4/nmm (No. 129), 6 atoms in the conventional cell, origin choice 2
Cell: a = 3.810 Å, c = 8.309 Å
U ×2 at 0.7500 0.7500 0.7090; neighbours 5 S at 2.77–2.84 Å, 4 Ge at 3.08 Å
Ge ×2 at 0.7500 0.2500 0.0000; neighbours 4 Ge at 2.69 Å, 4 U at 3.08 Å
S ×2 at 0.7500 0.7500 0.3674; neighbours 5 U at 2.77–2.84 Å
Volume 60.3 Å³ per formula unit, formation energy -90 kcal/mol

Y12Ge5S28
Space group P1 (No. 1), 45 atoms in the conventional cell
Cell: a = 9.711 Å, b = 11.283 Å, c = 11.299 Å, α = 96.14 °, β = 115.45 °, γ = 115.48 °
Y ×1 at 0.0664 0.9270 0.2950; neighbours 8 S at 2.76–3.01 Å
Y ×1 at 0.6027 0.4687 0.8203; neighbours 7 S at 2.66–2.96 Å
Y ×1 at 0.9282 0.7078 0.5770; neighbours 7 S at 2.65–2.93 Å
Y ×1 at 0.4090 0.1850 0.0438; neighbours 8 S at 2.71–3.06 Å
Y ×1 at 0.4001 0.7494 0.5355; neighbours 8 S at 2.68–3.67 Å
Y ×1 at 0.8630 0.2301 0.9961; neighbours 8 S at 2.71–2.98 Å
Y ×1 at 0.9121 0.0421 0.6939; neighbours 8 S at 2.64–3.06 Å
Y ×1 at 0.4269 0.5747 0.2071; neighbours 8 S at 2.72–3.40 Å
Y ×1 at 0.0943 0.3161 0.4617; neighbours 8 S at 2.74–3.38 Å
Y ×1 at 0.5914 0.8066 0.9362; neighbours 8 S at 2.66–3.09 Å
Y ×1 at 0.6417 0.2777 0.4975; neighbours 8 S at 2.74–3.35 Å
Y ×1 at 0.1130 0.7645 0.9801; neighbours 8 S at 2.66–3.12 Å
Ge ×1 at 0.4110 0.0860 0.7445; neighbours 4 S at 2.17–2.23 Å
Ge ×1 at 0.9201 0.5766 0.2549; neighbours 4 S at 2.18–2.22 Å
Ge ×1 at 0.6685 0.0045 0.3348; neighbours 4 S at 2.18–2.22 Å
Ge ×1 at 0.1717 0.5029 0.8383; neighbours 4 S at 2.19–2.22 Å
Ge ×1 at 0.2201 0.2222 0.2219; neighbours 6 S at 2.36–2.48 Å
S ×1 at 0.6490 0.2447 0.7479; neighbours 1 Ge at 2.21 Å, 3 Y at 2.76–2.87 Å
S ×1 at 0.1683 0.7266 0.2635; neighbours 1 Ge at 2.22 Å, 3 Y at 2.82–3.12 Å
S ×1 at 0.3036 0.2166 0.7756; neighbours 1 Ge at 2.22 Å, 3 Y at 2.85–3.06 Å
S ×1 at 0.8027 0.6958 0.2945; neighbours 1 Ge at 2.22 Å, 3 Y at 2.76–2.91 Å
S ×1 at 0.5233 0.0437 0.9417; neighbours 1 Ge at 2.23 Å, 3 Y at 2.71–3.02 Å
S ×1 at 0.0270 0.5428 0.4556; neighbours 1 Ge at 2.21 Å, 3 Y at 2.90–2.97 Å
S ×1 at 0.5829 0.0117 0.4862; neighbours 1 Ge at 2.21 Å, 3 Y at 2.78–2.98 Å
S ×1 at 0.0846 0.5084 0.9900; neighbours 1 Ge at 2.22 Å, 3 Y at 2.80–2.98 Å
S ×1 at 0.9388 0.0349 0.4558; neighbours 1 Ge at 2.22 Å, 3 Y at 2.81–3.01 Å
S ×1 at 0.4431 0.5385 0.9675; neighbours 1 Ge at 2.21 Å, 3 Y at 2.78–2.96 Å
S ×1 at 0.7237 0.2043 0.2972; neighbours 1 Ge at 2.22 Å, 3 Y at 2.80–3.06 Å
S ×1 at 0.2234 0.7003 0.7977; neighbours 1 Ge at 2.21 Å, 3 Y at 2.79–2.93 Å
S ×1 at 0.2274 0.8958 0.5589; neighbours 1 Ge at 2.17 Å, 3 Y at 2.85–2.88 Å
S ×1 at 0.7280 0.3914 0.0629; neighbours 1 Ge at 2.18 Å, 3 Y at 2.86–2.88 Å
S ×1 at 0.9814 0.3077 0.6555; neighbours 1 Ge at 2.19 Å, 3 Y at 2.83–2.90 Å
S ×1 at 0.4804 0.8219 0.1403; neighbours 1 Ge at 2.18 Å, 3 Y at 2.86–2.95 Å
S ×1 at 0.3105 0.2154 0.4499; neighbours 1 Ge at 2.36 Å, 3 Y at 2.76–2.83 Å
S ×1 at 0.8402 0.7353 0.0044; neighbours 4 Y at 2.66–2.91 Å
S ×1 at 0.0814 0.9184 0.8157; neighbours 4 Y at 2.64–2.98 Å
S ×1 at 0.5192 0.3834 0.2861; neighbours 1 Ge at 2.37 Å, 3 Y at 2.77–2.82 Å
S ×1 at 0.6854 0.9490 0.7837; neighbours 4 Y at 2.66–2.98 Å
S ×1 at 0.1678 0.4052 0.2656; neighbours 1 Ge at 2.38 Å, 4 Y at 2.77–3.67 Å
S ×1 at 0.6407 0.7420 0.4829; neighbours 4 Y at 2.68–3.05 Å
S ×1 at 0.1393 0.2339 0.9864; neighbours 1 Ge at 2.47 Å, 4 Y at 2.71–3.40 Å
S ×1 at 0.9099 0.0636 0.1560; neighbours 1 Ge at 2.45 Å, 4 Y at 2.76–3.38 Å
S ×1 at 0.4054 0.5605 0.6639; neighbours 4 Y at 2.66–3.09 Å
S ×1 at 0.2819 0.0336 0.1867; neighbours 1 Ge at 2.48 Å, 4 Y at 2.74–3.35 Å
S ×1 at 0.7911 0.5334 0.6901; neighbours 4 Y at 2.65–3.11 Å
Volume 942.4 Å³ per formula unit, formation energy -1841 kcal/mol

Y4GeS3
Space group R-3m (No. 166), 24 atoms in the conventional cell
Cell: a = 3.962 Å, c = 38.521 Å
Y ×6 at 0.3333 0.6667 0.0423; neighbours 3 Ge at 2.81 Å, 3 S at 2.84 Å
Y ×6 at 0.0000 0.0000 0.1276; neighbours 6 S at 2.74–2.79 Å
Ge ×3 at 0.0000 0.0000 0.0000; neighbours 6 Y at 2.81 Å
S ×6 at 0.0000 0.0000 0.2471; neighbours 6 Y at 2.79–2.84 Å
S ×3 at 0.3333 0.6667 0.1667; neighbours 6 Y at 2.74 Å
Volume 174.5 Å³ per formula unit, formation energy -365 kcal/mol

Y3GeS2
Space group P-3m1 (No. 164), 6 atoms in the conventional cell
Cell: a = 3.991 Å, c = 9.665 Å
Y ×2 at 0.3333 0.6667 0.1664; neighbours 3 Ge at 2.81 Å, 3 S at 2.86 Å
Y ×1 at 0.0000 0.0000 0.5000; neighbours 6 S at 2.77 Å
Ge ×1 at 0.0000 0.0000 0.0000; neighbours 6 Y at 2.81 Å
S ×2 at 0.3333 0.6667 0.6590; neighbours 6 Y at 2.77–2.86 Å
Volume 133.3 Å³ per formula unit, formation energy -259 kcal/mol


Lowest-energy products of mixtures of solids, 0 K

3 GeS2 + 4 Nd ⟶ 3 Ge + 2 Nd2S3   -1954 ± 40 kJ/mol
3 ThI4 + 4 Dy ⟶ 3 Th + 4 DyI3   -325 ± 40 kJ/mol
ThF4 + Mo: no products of lower energy found
4 PdSe + 2 Rh ⟶ Pd4Se + Rh2Se3   -39 ± 40 kJ/mol
P3N5 + LuN: no products of lower energy found
YbCl3 + KCl: no products of lower energy found
Li2O + K2O: no products of lower energy found
2 Cr2Se3 + 3 Hf ⟶ 4 Cr + 3 HfSe2   -635 ± 50 kJ/mol


5 GeS2 + 6 Dy2S3 → Dy12Ge5S28   -17 ± 20 kcal/mol
BeO + Nd2O3: no products of lower energy found
ReF7 + Xe: no products of lower energy found
12 NiTe + 5 Ce2Te3 → Ce10Te19 + 4 Ni3Te2   -16 ± 30 kcal/mol


Reaction energies between solids at 0 K

GeS + Eu2S3 -> Eu2GeS4   -88 ± 15 kJ/mol
2 CuO + 11 MgO -> Mg11Cu2O13   51 ± 40 kJ/mol
5 CeO2 + Dy2O3 -> Ce5Dy2O13   68 ± 30 kJ/mol


Lowest-energy products of mixtures of solids, 0 K

4 GeS + 2 Pt -> Ge + GeS2 + 2 PtGeS   -64 ± 8 kcal/mol
CeBr3 + InBr3: no products of lower energy found
OsS2 + RuS2: no products of lower energy found
GeI4 + PrI3: no products of lower energy found
CeSe2 + Cu -> CuCeSe2   -7 ± 4 kcal/mol
Dy2S3 + 2 La -> Dy + DyS + 2 LaS   -49 ± 6 kcal/mol


GeS2 + Sb2S3: no products of lower energy found
2 P2S3 + 3 SnS → P + 3 SnPS3   -1.18 ± 0.5 eV


Polymorphs of Li10GeP2S12 (±4 kcal/mol)

1) P1, 475.9 Å³ per formula unit, energy above the lowest 0.0 kcal/mol
   Li: 4 to 6 S at 2.33–2.95 Å
   Ge: 4 S at 2.19–2.24 Å
   P: 4 S at 2.01–2.06 Å
   S: 0 to 1 P at 2.01–2.06 Å, 3 to 5 Li at 2.33–2.95 Å, 0 to 1 Ge at 2.19–2.24 Å

2) P4_2mc, 470.1 Å³ per formula unit, energy above the lowest 5.5 kcal/mol
   Li: 4 to 6 S at 2.37–2.76 Å
   Ge: 4 S at 2.21 Å
   P: 4 S at 2.03–2.06 Å
   S: 0 to 1 P at 2.03–2.06 Å, 3 to 5 Li at 2.37–2.76 Å, 0 to 1 Ge at 2.21 Å